# Relaxed crystal structures (calculated, from a machine-learned potential, ±1.5 kcal/mol per atom)

### YN
Space group Fm-3m (No. 225), 8 atoms in the conventional cell
Cell: a = 4.879 Å
Y ×4 at 0.5000 0.0000 0.5000; neighbours 6 N at 2.44 Å
N ×4 at 0.0000 0.5000 0.0000; neighbours 6 Y at 2.44 Å
Volume 29.0 Å³ per formula unit, formation energy -89 kcal/mol
Same arrangement of atoms: MgO, ErH, LaO, VO

### UCu6Al5
Space group Fddd (No. 70), 96 atoms in the conventional cell, origin choice 2
Cell: a = 6.558 Å, b = 14.178 Å, c = 14.867 Å
U ×8 at 0.3750 0.3750 0.8750; neighbours 12 Cu at 3.12–3.56 Å, 10 Al at 3.17–3.28 Å
Al ×8 at 0.3750 0.3750 0.3750; neighbours 8 Cu at 2.68 Å, 4 Al at 2.84 Å, 2 U at 3.28 Å
Al ×32 at 0.8285 0.6700 0.7879; neighbours 7 Cu at 2.50–2.79 Å, 3 Al at 2.66–2.96 Å, 2 U at 3.17–3.20 Å
Cu ×16 at 0.7500 0.5000 0.7500; neighbours 6 Al at 2.50–2.70 Å, 4 Cu at 2.50 Å, 2 U at 3.56 Å
Cu ×32 at 0.1841 0.7120 0.8381; neighbours 4 Cu at 2.50–2.73 Å, 6 Al at 2.51–2.79 Å, 2 U at 3.12–3.42 Å
Volume 172.8 Å³ per formula unit, formation energy -80 kcal/mol

### Ag2Mo3SeO12
Space group P2_1/c (No. 14), 72 atoms in the conventional cell
Cell: a = 7.314 Å, b = 11.136 Å, c = 12.947 Å, β = 108.58 °
Ag ×4 at 0.2607 0.0752 0.8149; neighbours 6 O at 2.28–2.49 Å
Ag ×4 at 0.7865 0.5983 0.1974; neighbours 6 O at 2.39–2.60 Å
Mo ×4 at 0.7979 0.7521 0.9428; neighbours 6 O at 1.69–2.28 Å
Mo ×4 at 0.2059 0.9173 0.0566; neighbours 6 O at 1.71–2.29 Å
Mo ×4 at 0.1984 0.9174 0.5693; neighbours 6 O at 1.69–2.34 Å
Se ×4 at 0.1520 0.8092 0.3059; neighbours 3 O at 1.70 Å
O ×4 at 0.8701 0.4135 0.8150; neighbours 1 Mo at 1.73 Å, 2 Ag at 2.44–2.57 Å
O ×4 at 0.1299 0.4169 0.0333; neighbours 3 Mo at 1.93–2.34 Å
O ×4 at 0.9235 0.4025 0.3041; neighbours 1 Se at 1.71 Å, 1 Mo at 2.29 Å, 2 Ag at 2.44–2.60 Å
O ×4 at 0.1206 0.7486 0.5347; neighbours 3 Mo at 1.94–2.28 Å
O ×4 at 0.0714 0.2664 0.1909; neighbours 1 Se at 1.71 Å, 1 Mo at 2.24 Å, 2 Ag at 2.39–2.49 Å
O ×4 at 0.4174 0.9185 0.1620; neighbours 1 Mo at 1.71 Å, 1 Ag at 2.28 Å
O ×4 at 0.2126 0.9154 0.4055; neighbours 1 Se at 1.70 Å, 1 Mo at 2.16 Å, 1 Ag at 2.44 Å
O ×4 at 0.5889 0.7434 0.3380; neighbours 1 Mo at 1.69 Å
O ×4 at 0.7220 0.7371 0.5550; neighbours 1 Mo at 1.72 Å, 2 Ag at 2.44–2.54 Å
O ×4 at 0.7131 0.4251 0.5532; neighbours 1 Mo at 1.71 Å, 1 Ag at 2.35 Å
O ×4 at 0.4421 0.9163 0.6215; neighbours 1 Mo at 1.69 Å, 1 Ag at 2.40 Å
O ×4 at 0.1097 0.4191 0.5524; neighbours 3 Mo at 1.95–2.29 Å
Volume 249.9 Å³ per formula unit, formation energy -628 kcal/mol

### KBaTbBiO6
Space group P4_2/mmc (No. 131), 20 atoms in the conventional cell
Cell: a = 5.955 Å, c = 8.423 Å
K ×2 at 0.5000 0.5000 0.2500; neighbours 12 O at 2.98–3.02 Å
Ba ×2 at 0.0000 0.0000 0.7500; neighbours 12 O at 2.94–2.98 Å
Tb ×2 at 0.0000 0.5000 0.0000; neighbours 6 O at 2.13 Å
Bi ×2 at 0.0000 0.5000 0.5000; neighbours 6 O at 2.08 Å
O ×4 at 0.0000 0.5000 0.7467; neighbours 1 Bi at 2.08 Å, 1 Tb at 2.13 Å, 2 K at 2.98 Å, 2 Ba at 2.98 Å
O ×8 at 0.2460 0.7604 0.0000; neighbours 1 Bi at 2.08 Å, 1 Tb at 2.13 Å, 2 Ba at 2.94 Å, 2 K at 3.02 Å
Volume 149.3 Å³ per formula unit, formation energy -543 kcal/mol
Same arrangement of atoms: NaBaPrMnO6, KTbEuNbO6, KBaSmMnO6, EuAlInWO6

### NdSc3
Space group P6_3/mmc (No. 194), 8 atoms in the conventional cell
Cell: a = 6.822 Å, c = 5.362 Å
Nd ×2 at 0.6667 0.3333 0.2500; neighbours 12 Sc at 3.36–3.41 Å, 6 Nd at 4.76 Å
Sc ×6 at 0.8374 0.1626 0.7500; neighbours 8 Sc at 3.30–3.49 Å, 4 Nd at 3.36–3.41 Å
Volume 108.1 Å³ per formula unit, formation energy 5 kcal/mol
Same arrangement of atoms: Pu3Th, PrDy3, Mg3Th

### RbGa3P6O20
Space group C222_1 (No. 20), 120 atoms in the conventional cell
Cell: a = 9.955 Å, b = 13.021 Å, c = 12.020 Å
Rb ×4 at 0.9727 0.0000 0.5000; neighbours 14 O at 2.94–3.74 Å
Ga ×4 at 0.0000 0.7952 0.2500; neighbours 6 O at 1.91–1.95 Å
Ga ×4 at 0.3635 0.0000 0.5000; neighbours 4 O at 1.80–1.83 Å
Ga ×4 at 0.0000 0.2540 0.2500; neighbours 6 O at 1.93–1.98 Å
P ×8 at 0.9445 0.2944 0.9884; neighbours 4 O at 1.49–1.63 Å
P ×8 at 0.2620 0.0646 0.7239; neighbours 4 O at 1.49–1.61 Å
P ×8 at 0.7301 0.1361 0.3171; neighbours 4 O at 1.48–1.59 Å
O ×8 at 0.1417 0.6933 0.2398; neighbours 1 P at 1.48 Å, 1 Ga at 1.94 Å
O ×8 at 0.2427 0.9946 0.3858; neighbours 1 P at 1.54 Å, 1 Ga at 1.83 Å, 1 Rb at 3.02 Å
O ×8 at 0.8702 0.3581 0.2923; neighbours 1 P at 1.49 Å, 1 Ga at 1.94 Å
O ×8 at 0.6868 0.9814 0.6863; neighbours 2 P at 1.59–1.61 Å, 1 Rb at 3.63 Å
O ×8 at 0.1214 0.8565 0.8009; neighbours 1 P at 1.49 Å, 1 Ga at 1.98 Å, 1 Rb at 3.18 Å
O ×8 at 0.6995 0.1641 0.4429; neighbours 2 P at 1.59–1.63 Å, 1 Rb at 3.53 Å
O ×8 at 0.9189 0.7423 0.8961; neighbours 1 P at 1.49 Å, 1 Ga at 1.93 Å, 1 Rb at 3.74 Å
O ×8 at 0.1301 0.9018 0.2299; neighbours 1 P at 1.49 Å, 1 Ga at 1.91 Å, 1 Rb at 3.21 Å
O ×8 at 0.0161 0.7921 0.4118; neighbours 1 P at 1.51 Å, 1 Ga at 1.95 Å, 1 Rb at 2.94 Å
O ×8 at 0.0353 0.6128 0.0218; neighbours 1 P at 1.51 Å, 1 Ga at 1.80 Å
Volume 389.5 Å³ per formula unit, formation energy -1722 kcal/mol


# Relaxed crystal structures (±1.2 kcal/mol per atom)

### Cr4OF11
Space group P1 (No. 1), 16 atoms in the conventional cell
Cell: a = 4.870 Å, b = 5.190 Å, c = 8.514 Å, α = 74.02 °, β = 89.80 °, γ = 62.57 °
Cr ×1 at 0.2630 0.5192 0.7446; neighbours 1 O at 1.69 Å, 5 F at 1.89–1.98 Å
Cr ×1 at 0.4941 0.9929 0.5034; neighbours 5 F at 1.89–1.92 Å, 1 O at 1.90 Å
Cr ×1 at 0.7485 0.4985 0.2498; neighbours 6 F at 1.89 Å
Cr ×1 at 0.0017 0.0034 0.9977; neighbours 6 F at 1.89–1.91 Å
O ×1 at 0.4380 0.7402 0.6946; neighbours 2 Cr at 1.69–1.90 Å
F ×1 at 0.5586 0.2469 0.3120; neighbours 2 Cr at 1.89–1.92 Å
F ×1 at 0.5621 0.2504 0.9364; neighbours 2 Cr at 1.90 Å
F ×1 at 0.4982 0.2506 0.6258; neighbours 2 Cr at 1.89–1.91 Å
F ×1 at 0.9984 0.7478 0.8740; neighbours 2 Cr at 1.89–1.91 Å
F ×1 at 0.9377 0.7522 0.1877; neighbours 2 Cr at 1.90 Å
F ×1 at 0.9381 0.7506 0.5619; neighbours 2 Cr at 1.90–1.91 Å
F ×1 at 0.0570 0.2476 0.4396; neighbours 2 Cr at 1.90 Å
F ×1 at 0.0670 0.2536 0.8107; neighbours 2 Cr at 1.89–1.98 Å
F ×1 at 0.0035 0.2510 0.1248; neighbours 2 Cr at 1.90 Å
F ×1 at 0.4944 0.7456 0.3760; neighbours 2 Cr at 1.89 Å
F ×1 at 0.4397 0.7494 0.0611; neighbours 2 Cr at 1.90 Å
Volume 181.7 Å³ per formula unit, formation energy −1039 kcal/mol

### K4N2O5
Space group Ccce (No. 68), 44 atoms in the conventional cell, origin choice 2
Cell: a = 7.260 Å, b = 15.705 Å, c = 7.189 Å
K ×8 at 0.5000 0.4149 0.7500; neighbours 7 O at 2.59–2.96 Å
K ×8 at 0.2500 0.7500 0.0000; neighbours 4 O at 2.55–2.96 Å
N ×8 at 0.5000 0.6296 0.7500; neighbours 2 O at 1.26 Å
O ×16 at 0.6048 0.5870 0.8536; neighbours 1 N at 1.26 Å, 4 K at 2.90–2.96 Å
O ×4 at 0.5000 0.2500 0.7500; neighbours 6 K at 2.55–2.59 Å
Volume 204.9 Å³ per formula unit, formation energy −268 kcal/mol

### TbAu2In
Space group Fm-3m (No. 225), 16 atoms in the conventional cell
Cell: a = 6.879 Å
Tb ×4 at 0.0000 0.5000 0.0000; neighbours 8 Au at 2.98 Å, 6 In at 3.44 Å
In ×4 at 0.5000 0.0000 0.5000; neighbours 8 Au at 2.98 Å, 6 Tb at 3.44 Å
Au ×8 at 0.7500 0.2500 0.2500; neighbours 4 Tb at 2.98 Å, 4 In at 2.98 Å
Volume 81.4 Å³ per formula unit, formation energy −67 kcal/mol